## Mg6ZnSn polymorphs (calculated, ±5 kJ/mol)

A) Amm2, 171.6 Å³ per formula unit, energy above the lowest 1.3 kJ/mol; a = 4.969 Å, b = 6.531 Å, c = 10.578 Å
   Mg (0.500, 0.750, 0.087): 2 Zn at 3.06–3.16 Å, 8 Mg at 3.08–3.27 Å, 2 Sn at 3.10–3.12 Å
   Mg (0.000, 0.763, 0.912): 8 Mg at 3.03–3.43 Å, 2 Zn at 3.05 Å, 2 Sn at 3.12 Å
   Mg (0.000, 0.500, 0.166): 10 Mg at 3.03–3.27 Å, 2 Zn at 3.04 Å
   Mg (0.000, 0.500, 0.665): 10 Mg at 3.08–3.27 Å, 2 Sn at 3.09 Å
   Zn (0.500, 0.500, 0.332): 10 Mg at 3.04–3.16 Å
   Sn (0.500, 0.500, 0.838): 10 Mg at 3.09–3.12 Å
B) Amm2, 172.2 Å³ per formula unit, energy above the lowest 0.0 kJ/mol; a = 5.106 Å, b = 6.184 Å, c = 10.910 Å
   Mg (0.000, 0.250, 0.085): 1 Zn at 2.93 Å, 8 Mg at 3.09–3.20 Å, 2 Sn at 3.09 Å
   Mg (0.000, 0.000, 0.333): 2 Zn at 3.10 Å, 10 Mg at 3.11–3.16 Å
   Mg (0.500, 0.744, 0.408): 2 Zn at 3.02 Å, 8 Mg at 3.02–3.20 Å, 2 Sn at 3.10–3.17 Å
   Mg (0.500, 0.000, 0.164): 2 Sn at 3.09 Å, 10 Mg at 3.10–3.17 Å
   Zn (0.000, 0.500, 0.357): 8 Mg at 2.93–3.10 Å
   Sn (0.500, 0.500, 0.160): 10 Mg at 3.09–3.17 Å

## Mg6ZnYO8 polymorphs (±2 kcal/mol)

A) P4mm, 173.6 Å³ per formula unit, relative energy 0.0 kcal/mol; a = 4.170 Å, c = 9.981 Å
   Y: 6 O at 2.23–2.94 Å
   Mg: 5 to 6 O at 2.00–2.20 Å
   Zn: 5 O at 2.09–2.15 Å
   O: 1 to 6 Mg at 2.00–2.20 Å, 0 to 2 Y at 2.23–2.94 Å, 0 to 2 Zn at 2.09–2.15 Å

B) P4/mmm, 169.4 Å³ per formula unit, relative energy 26.5 kcal/mol; a = 4.376 Å, c = 8.848 Å
   Y: 6 O at 2.19–2.22 Å
   Mg: 6 O at 2.05–2.37 Å
   Zn: 6 O at 2.19–2.20 Å
   O: 4 to 6 Mg at 2.05–2.37 Å, 0 to 2 Zn at 2.19–2.20 Å, 0 to 2 Y at 2.19–2.22 Å

## Mg6ZrAl polymorphs (±7 meV/atom)

1) Amm2, 171.5 Å³ per formula unit, energy above the lowest 5 meV/atom; a = 4.902 Å, b = 6.330 Å, c = 11.056 Å
   Mg (0.000, 0.253, 0.083): 8 Mg at 3.04–3.21 Å, 1 Al at 3.07 Å, 2 Zr at 3.08 Å
   Mg (0.000, 0.000, 0.329): 10 Mg at 3.04–3.21 Å, 2 Al at 3.17 Å
   Mg (0.500, 0.748, 0.420): 8 Mg at 3.04–3.22 Å, 2 Al at 3.10 Å, 2 Zr at 3.12–3.25 Å
   Mg (0.500, 0.000, 0.167): 10 Mg at 3.04–3.22 Å, 2 Zr at 3.17 Å
   Zr (0.500, 0.500, 0.176): 2 Al at 2.94 Å, 10 Mg at 3.08–3.25 Å
   Al (0.000, 0.500, 0.322): 2 Zr at 2.94 Å, 8 Mg at 3.07–3.17 Å
2) Amm2, 170.2 Å³ per formula unit, energy above the lowest 0 meV/atom; a = 4.986 Å, b = 6.074 Å, c = 11.239 Å
   Mg (0.000, 0.250, 0.423): 8 Mg at 3.03–3.13 Å, 2 Al at 3.14–3.25 Å, 2 Zr at 3.17–3.22 Å
   Mg (0.500, 0.744, 0.080): 8 Mg at 2.97–3.26 Å, 2 Zr at 3.09 Å, 2 Al at 3.09 Å
   Mg (0.500, 0.000, 0.322): 2 Al at 3.04 Å, 10 Mg at 3.04–3.26 Å
   Mg (0.500, 0.500, 0.330): 10 Mg at 3.04–3.21 Å, 2 Zr at 3.04 Å
   Zr (0.000, 0.500, 0.175): 2 Al at 3.04 Å, 10 Mg at 3.04–3.22 Å
   Al (0.000, 0.000, 0.167): 10 Mg at 3.04–3.25 Å, 2 Zr at 3.04 Å

## Mg6ZrB polymorphs (±1.2 kcal/mol)

a) Pm, 156.9 Å³ per formula unit, relative energy 15.3 kcal/mol; a = 5.496 Å, b = 4.607 Å, c = 6.426 Å, β = 105.3 °
   Mg (0.223, 0.000, 0.950): 8 Mg at 2.94–3.34 Å, 2 Zr at 3.14–3.44 Å
   Mg (0.665, 0.000, 0.737): 1 B at 2.48 Å, 8 Mg at 2.85–3.10 Å, 2 Zr at 3.35–3.58 Å
   Mg (0.379, 0.500, 0.242): 2 B at 2.66 Å, 7 Mg at 2.76–3.36 Å, 2 Zr at 3.11 Å
   Mg (0.838, 0.500, 0.064): 9 Mg at 2.89–3.34 Å, 2 Zr at 3.19 Å
   Mg (0.350, 0.500, 0.713): 9 Mg at 2.75–3.36 Å, 2 Zr at 3.16 Å
   Mg (0.834, 0.500, 0.555): 7 Mg at 2.75–3.27 Å, 2 B at 2.77 Å, 2 Zr at 3.01 Å
   Zr (0.087, 0.000, 0.396): 2 B at 2.47–3.06 Å, 12 Mg at 3.01–3.58 Å
   B (0.624, 0.000, 0.343): 2 Zr at 2.47–3.06 Å, 5 Mg at 2.48–2.77 Å

b) Amm2, 161.7 Å³ per formula unit, relative energy 0.0 kcal/mol; a = 3.946 Å, b = 8.226 Å, c = 9.966 Å
   Mg (0.500, 0.684, 0.115): 2 B at 2.77 Å, 2 Zr at 3.03–3.51 Å, 9 Mg at 3.03–3.33 Å
   Mg (0.500, 0.500, 0.817): 10 Mg at 2.82–3.33 Å
   Mg (0.000, 0.737, 0.867): 1 B at 2.52 Å, 8 Mg at 2.82–3.27 Å, 2 Zr at 2.93 Å
   Mg (0.000, 0.500, 0.604): 10 Mg at 2.90–3.27 Å, 2 Zr at 3.00 Å
   Zr (0.500, 0.500, 0.378): 2 B at 2.42 Å, 10 Mg at 2.93–3.51 Å, 2 Zr at 3.95 Å
   B (0.000, 0.500, 0.237): 2 Zr at 2.42 Å, 6 Mg at 2.52–2.77 Å

## Mg6ZrC polymorphs (±5 kJ/mol)

1) Pm, 175.6 Å³ per formula unit, energy above the lowest 0.0 kJ/mol
   Mg: 1 C at 2.27 Å, 11 Mg at 2.98–3.50 Å, 1 Zr at 3.60 Å
   Mg: 1 C at 2.15 Å, 9 Mg at 2.98–3.50 Å, 1 Zr at 3.12 Å
   Mg: 9 Mg at 3.00–3.50 Å, 2 Zr at 3.22 Å
   Mg: 2 C at 2.13 Å, 2 Zr at 3.01 Å, 7 Mg at 3.01–3.50 Å
   Mg: 9 Mg at 3.00–3.50 Å, 2 Zr at 3.25 Å
   Mg: 9 Mg at 3.03–3.50 Å, 2 Zr at 3.23 Å
   Zr: 1 C at 2.05 Å, 10 Mg at 3.01–3.60 Å, 2 Zr at 3.50 Å
   C: 1 Zr at 2.05 Å, 4 Mg at 2.13–2.27 Å
2) Amm2, 177.3 Å³ per formula unit, energy above the lowest 11.8 kJ/mol
   Mg: 9 Mg at 3.01–3.50 Å, 2 Zr at 3.17–3.26 Å
   Mg: 10 Mg at 2.92–3.30 Å, 2 Zr at 3.93 Å
   Mg: 1 C at 2.13 Å, 8 Mg at 2.92–3.50 Å, 2 Zr at 3.11 Å
   Mg: 1 C at 2.13 Å, 10 Mg at 3.08–3.28 Å, 2 Zr at 3.21 Å
   Zr: 2 C at 2.28 Å, 12 Mg at 3.11–3.93 Å
   C: 3 Mg at 2.13 Å, 2 Zr at 2.28 Å

## Mg6ZrCd polymorphs (±1.2 kcal/mol)

a) Amm2, 175.9 Å³ per formula unit, energy above the lowest 0.7 kcal/mol; a = 4.989 Å, b = 6.300 Å, c = 11.190 Å
   Mg (0.500, 0.251, 0.078): 8 Mg at 3.07–3.27 Å, 2 Cd at 3.12 Å, 2 Zr at 3.18–3.24 Å
   Mg (0.500, 0.000, 0.335): 10 Mg at 3.07–3.27 Å, 2 Zr at 3.15 Å
   Mg (0.000, 0.744, 0.419): 8 Mg at 3.07–3.25 Å, 2 Zr at 3.11 Å, 2 Cd at 3.17–3.25 Å
   Mg (0.000, 0.000, 0.174): 10 Mg at 3.07–3.25 Å, 2 Cd at 3.15 Å
   Zr (0.500, 0.500, 0.326): 2 Cd at 3.04 Å, 10 Mg at 3.11–3.24 Å
   Cd (0.000, 0.500, 0.171): 2 Zr at 3.04 Å, 10 Mg at 3.12–3.25 Å

b) Amm2, 175.0 Å³ per formula unit, energy above the lowest 0.0 kcal/mol; a = 4.976 Å, b = 6.247 Å, c = 11.259 Å
   Mg (0.500, 0.249, 0.422): 8 Mg at 3.07–3.15 Å, 2 Cd at 3.14–3.30 Å, 2 Zr at 3.19–3.25 Å
   Mg (0.000, 0.757, 0.082): 8 Mg at 3.03–3.29 Å, 2 Zr at 3.10 Å, 2 Cd at 3.10 Å
   Mg (0.000, 0.000, 0.331): 2 Zr at 3.05 Å, 10 Mg at 3.11–3.25 Å
   Mg (0.000, 0.500, 0.322): 2 Cd at 3.06 Å, 10 Mg at 3.12–3.29 Å
   Zr (0.500, 0.000, 0.175): 10 Mg at 3.05–3.25 Å, 2 Cd at 3.13 Å
   Cd (0.500, 0.500, 0.164): 10 Mg at 3.06–3.30 Å, 2 Zr at 3.13 Å